# Relaxed crystal structures (calculated, ±0.07 eV per atom)

### Cs2MgH4
Space group Pnma (No. 62), 28 atoms in the conventional cell
Cell: a = 8.487 Å, b = 6.467 Å, c = 11.386 Å
Cs ×4 at 0.6578 0.2500 0.9082; neighbours 11 H at 3.05–3.82 Å
Cs ×4 at 0.9865 0.2500 0.1950; neighbours 9 H at 2.99–3.45 Å
Mg ×4 at 0.2326 0.2500 0.9191; neighbours 4 H at 1.83 Å
H ×4 at 0.0166 0.2500 0.9101; neighbours 1 Mg at 1.84 Å, 5 Cs at 3.05–3.82 Å
H ×4 at 0.3084 0.2500 0.0709; neighbours 1 Mg at 1.84 Å, 5 Cs at 3.06–3.50 Å
H ×8 at 0.3126 0.4820 0.8483; neighbours 1 Mg at 1.83 Å, 5 Cs at 2.99–3.54 Å
Volume 156.2 Å³ per formula unit, formation energy -2.26 eV per formula unit

---

### Cs6MgNp2H16O18
Space group C2 (No. 5), 86 atoms in the conventional cell
Cell: a = 12.788 Å, b = 12.240 Å, c = 7.489 Å, β = 91.16 °
Cs ×4 at 0.1891 0.5987 0.2576; neighbours 11 O at 3.02–3.78 Å
Cs ×4 at 0.7925 0.4191 0.2329; neighbours 11 O at 2.95–3.88 Å
Cs ×2 at 0.0000 0.0546 0.0000; neighbours 10 O at 3.17–3.47 Å
Cs ×2 at 0.0000 0.9372 0.5000; neighbours 10 O at 3.07–3.67 Å
Mg ×2 at 0.0000 0.2562 0.5000; neighbours 4 O at 1.91–2.04 Å
Np ×4 at 0.7519 0.2617 0.7610; neighbours 6 O at 1.85–2.49 Å
H ×4 at 0.0727 0.6381 0.6947; neighbours 1 O at 0.97 Å
H ×4 at 0.9497 0.3654 0.7814; neighbours 1 O at 0.97 Å
H ×4 at 0.9023 0.8262 0.9554; neighbours 1 O at 0.97 Å
H ×4 at 0.6559 0.6282 0.4715; neighbours 1 O at 0.98 Å
H ×4 at 0.9894 0.7654 0.8466; neighbours 1 O at 0.98 Å
H ×4 at 0.1104 0.2002 0.7753; neighbours 1 O at 0.96 Å
H ×4 at 0.0400 0.5585 0.9270; neighbours 1 O at 0.99 Å
H ×4 at 0.9619 0.4729 0.5734; neighbours 1 O at 0.98 Å
O ×4 at 0.3256 0.6126 0.6522; neighbours 1 H at 0.98 Å, 1 Np at 2.22 Å, 4 Cs at 2.95–3.47 Å
O ×4 at 0.6893 0.3922 0.8676; neighbours 1 Np at 1.96 Å, 4 Cs at 3.03–3.67 Å
O ×4 at 0.8119 0.2232 0.9832; neighbours 1 Np at 1.88 Å, 3 Cs at 3.02–3.17 Å
O ×4 at 0.1993 0.7929 0.5342; neighbours 1 Np at 1.85 Å, 3 Cs at 3.00–3.15 Å
O ×4 at 0.0983 0.6602 0.8116; neighbours 1 H at 0.97 Å, 1 Np at 2.36 Å, 3 Cs at 3.28–3.78 Å
O ×4 at 0.9158 0.3526 0.6670; neighbours 1 H at 0.97 Å, 1 Mg at 2.04 Å, 1 Np at 2.49 Å, 3 Cs at 3.35–3.88 Å
O ×4 at 0.9302 0.8158 0.8366; neighbours 2 H at 0.97 Å, 4 Cs at 3.07–3.29 Å
O ×4 at 0.0893 0.1746 0.6587; neighbours 1 H at 0.96 Å, 1 Mg at 1.91 Å, 4 Cs at 3.04–3.44 Å
O ×2 at 0.0000 0.5060 0.0000; neighbours 2 H at 0.99 Å, 4 Cs at 3.27–3.38 Å
O ×2 at 0.0000 0.5257 0.5000; neighbours 2 H at 0.98 Å, 4 Cs at 3.18–3.54 Å
Volume 586.0 Å³ per formula unit, formation energy -76.03 eV per formula unit


# Relaxed crystal structure (±1.2 kcal/mol per atom)

### CsMnHP3O10
Space group P1 (No. 1), 16 atoms in the conventional cell
Cell: a = 6.173 Å, b = 6.278 Å, c = 6.505 Å, α = 72.77 °, β = 73.53 °, γ = 87.82 °
Cs ×1; neighbours 13 O at 3.01–4.04 Å
Mn ×1; neighbours 6 O at 1.89–2.16 Å
P ×1; neighbours 4 O at 1.49–1.60 Å
P ×1; neighbours 4 O at 1.49–1.59 Å
P ×1; neighbours 4 O at 1.49–1.62 Å
H ×1; neighbours 1 O at 1.03 Å
O ×1; neighbours 1 P at 1.49 Å, 1 Mn at 2.16 Å, 2 Cs at 3.25–3.74 Å
O ×1; neighbours 1 P at 1.49 Å, 1 Mn at 2.15 Å, 2 Cs at 3.17–4.04 Å
O ×1; neighbours 1 H at 1.03 Å, 1 P at 1.54 Å, 1 Cs at 3.15 Å
O ×1; neighbours 1 P at 1.49 Å, 1 Cs at 3.01 Å
O ×1; neighbours 1 P at 1.51 Å, 1 Mn at 1.89 Å, 2 Cs at 3.45–4.02 Å
O ×1; neighbours 1 P at 1.49 Å, 1 Mn at 1.93 Å, 1 Cs at 3.42 Å
O ×1; neighbours 1 P at 1.53 Å, 1 Mn at 1.89 Å, 1 Cs at 3.24 Å
O ×1; neighbours 2 P at 1.59 Å, 1 Cs at 3.89 Å
O ×1; neighbours 2 P at 1.59–1.62 Å, 1 Cs at 3.55 Å
O ×1; neighbours 1 P at 1.51 Å, 1 Mn at 1.93 Å, 1 Cs at 3.34 Å
Volume 230.6 Å³ per formula unit, formation energy −869 kcal/mol